# Relaxed crystal structures (computed, machine-learned potential, ±0.05 eV per atom)

Mg2Ru
Space group Cmcm (No. 63), 12 atoms in the conventional cell
Cell: a = 6.685 Å, b = 8.461 Å, c = 4.353 Å
Mg ×8 at 0.7721 0.8536 0.7500; neighbours 4 Ru at 2.59–2.90 Å, 5 Mg at 2.81–3.30 Å
Ru ×4 at 0.0000 0.5722 0.7500; neighbours 2 Ru at 2.50 Å, 8 Mg at 2.59–2.90 Å
Volume 61.6 Å³ per formula unit, formation energy 0.61 eV per formula unit

LiSrGaF6
Space group P-31c (No. 163), 18 atoms in the conventional cell
Cell: a = 5.121 Å, c = 10.323 Å
Sr ×2 at 0.0000 0.0000 0.5000; neighbours 6 F at 2.42 Å
Li ×2 at 0.3333 0.6667 0.7500; neighbours 6 F at 2.01 Å
Ga ×2 at 0.6667 0.3333 0.7500; neighbours 6 F at 1.88 Å
F ×12 at 0.6396 0.0186 0.6462; neighbours 1 Ga at 1.88 Å, 1 Li at 2.01 Å, 1 Sr at 2.42 Å
Volume 117.2 Å³ per formula unit, formation energy -31.29 eV per formula unit

LaCeRu2Sn2
Space group Cm (No. 8), 12 atoms in the conventional cell
Cell: a = 11.610 Å, b = 4.746 Å, c = 5.138 Å, β = 104.30 °
La ×2 at 0.1256 0.0000 0.3178; neighbours 5 Ru at 2.65–3.52 Å, 7 Sn at 3.36–3.60 Å, 4 Ce at 3.74–3.94 Å, 4 La at 4.75–5.14 Å
Ce ×2 at 0.3631 0.5000 0.6642; neighbours 5 Ru at 2.40–3.74 Å, 7 Sn at 3.44–3.60 Å, 4 La at 3.74–3.94 Å, 2 Ce at 4.75 Å
Sn ×2 at 0.0889 0.5000 0.8089; neighbours 3 Ru at 2.66–2.82 Å, 2 Sn at 3.10–3.37 Å, 3 Ce at 3.44–3.48 Å, 4 La at 3.48–3.57 Å
Sn ×2 at 0.4147 0.0000 0.1786; neighbours 3 Ru at 2.65–2.69 Å, 2 Sn at 3.10–3.37 Å, 3 La at 3.36–3.60 Å, 4 Ce at 3.49–3.60 Å
Ru ×2 at 0.3128 0.5000 0.1816; neighbours 2 Ce at 2.40–2.86 Å, 3 Sn at 2.65–2.82 Å, 2 Ru at 3.04 Å, 3 La at 3.41–3.52 Å
Ru ×2 at 0.1952 0.0000 0.8488; neighbours 2 La at 2.65–2.72 Å, 3 Sn at 2.66–2.69 Å, 2 Ru at 3.04 Å, 3 Ce at 3.35–3.74 Å
Volume 137.2 Å³ per formula unit, formation energy -3.64 eV per formula unit

GdSiO4
Space group Pna2_1 (No. 33), 24 atoms in the conventional cell
Cell: a = 7.772 Å, b = 9.329 Å, c = 4.105 Å
Gd ×4 at 0.0030 0.7004 0.7547; neighbours 9 O at 2.29–2.69 Å
Si ×4 at 0.2741 0.4572 0.8313; neighbours 4 O at 1.59–1.66 Å
O ×4 at 0.0757 0.4182 0.7410; neighbours 1 Si at 1.63 Å, 3 Gd at 2.36–2.69 Å
O ×4 at 0.4212 0.3377 0.7613; neighbours 1 Si at 1.62 Å, 2 Gd at 2.47–2.51 Å
O ×4 at 0.2954 0.6250 0.7728; neighbours 1 Si at 1.59 Å, 2 Gd at 2.29–2.38 Å
O ×4 at 0.2094 0.9038 0.7151; neighbours 1 Si at 1.66 Å, 2 Gd at 2.49 Å
Volume 74.4 Å³ per formula unit, formation energy -17.94 eV per formula unit

MoCl3O
Space group P2_1/c (No. 14), 20 atoms in the conventional cell
Cell: a = 5.664 Å, b = 13.328 Å, c = 6.001 Å, β = 93.11 °
Mo ×4 at 0.9778 0.3402 0.6948; neighbours 1 O at 1.65 Å, 5 Cl at 2.27–2.80 Å
Cl ×4 at 0.7049 0.0619 0.3547; neighbours 1 Mo at 2.27 Å
Cl ×4 at 0.7222 0.3163 0.3781; neighbours 2 Mo at 2.35–2.80 Å
Cl ×4 at 0.1865 0.1914 0.5574; neighbours 2 Mo at 2.46–2.47 Å
O ×4 at 0.1689 0.4231 0.6095; neighbours 1 Mo at 1.65 Å
Volume 113.1 Å³ per formula unit, formation energy -6.34 eV per formula unit

TlLaP2S6
Space group P2_1/c (No. 14), 40 atoms in the conventional cell
Cell: a = 11.928 Å, b = 7.469 Å, c = 11.342 Å, β = 109.78 °
La ×4 at 0.1498 0.1061 0.9034; neighbours 9 S at 2.99–3.18 Å
Tl ×4 at 0.3705 0.9062 0.6239; neighbours 8 S at 3.19–3.57 Å
P ×4 at 0.2919 0.3797 0.7326; neighbours 3 S at 2.00–2.03 Å, 1 P at 2.20 Å
P ×4 at 0.8253 0.1010 0.7534; neighbours 3 S at 2.01–2.04 Å, 1 P at 2.20 Å
S ×4 at 0.3862 0.4751 0.6308; neighbours 1 P at 2.00 Å, 1 La at 3.17 Å, 2 Tl at 3.22–3.31 Å
S ×4 at 0.3737 0.2940 0.9086; neighbours 1 P at 2.01 Å, 1 La at 3.00 Å, 2 Tl at 3.30–3.32 Å
S ×4 at 0.2818 0.7875 0.8570; neighbours 1 P at 2.01 Å, 1 La at 3.00 Å, 2 Tl at 3.19–3.29 Å
S ×4 at 0.1733 0.1914 0.6380; neighbours 1 P at 2.03 Å, 2 La at 2.99–3.18 Å, 1 Tl at 3.22 Å
S ×4 at 0.0571 0.4853 0.8184; neighbours 1 P at 2.04 Å, 2 La at 3.01–3.07 Å
S ×4 at 0.9084 0.1879 0.9314; neighbours 1 P at 2.03 Å, 2 La at 3.06–3.11 Å, 1 Tl at 3.57 Å
Volume 237.7 Å³ per formula unit, formation energy -9.79 eV per formula unit